Relaxed crystal structure (computed, machine-learned potential, ±0.03 eV/atom)

### LiTi3O4
Space group Amm2 (No. 38), 16 atoms in the conventional cell
Cell: a = 2.964 Å, b = 5.892 Å, c = 8.363 Å
Li ×2; neighbours 6 O at 1.93–2.11 Å
Ti ×2; neighbours 6 O at 2.09–2.25 Å, 4 Ti at 2.74 Å
Ti ×4; neighbours 6 O at 2.04–2.16 Å, 3 Ti at 2.74 Å
O ×4; neighbours 4 Ti at 2.07–2.12 Å, 2 Li at 2.11 Å
O ×2; neighbours 1 Li at 2.05 Å, 5 Ti at 2.16–2.25 Å
O ×2; neighbours 1 Li at 1.93 Å, 5 Ti at 2.04–2.13 Å
Volume 73.0 Å³ per formula unit, formation energy -2.779 eV/atom